Relaxed crystal structures (computed, from a machine-learned potential, ±5 kJ/mol per atom)

Nb2VRu
Space group P4/mmm (No. 123), 4 atoms in the conventional cell
Cell: a = 4.453 Å, c = 3.137 Å
Nb ×2 at 0.0000 0.5000 0.0000
V ×1 at 0.0000 0.0000 0.5000
Ru ×1 at 0.5000 0.5000 0.5000
Volume 62.2 Å³ per formula unit, formation energy -92 kJ/mol

Cu2FeH21O10F8
Space group P-1 (No. 2), 42 atoms in the conventional cell
Cell: a = 6.671 Å, b = 7.309 Å, c = 8.303 Å, α = 106.11 °, β = 108.50 °, γ = 94.81 °
Fe ×1 at 0.0000 0.0000 0.0000
Cu ×2 at 0.3840 0.4424 0.7626
H ×2 at 0.1528 0.3827 0.9502
H ×2 at 0.2024 0.6042 0.9869
H ×2 at 0.0191 0.7626 0.4832
H ×2 at 0.1329 0.2549 0.4100
H ×2 at 0.2327 0.9400 0.3529
H ×2 at 0.3460 0.8090 0.8321
H ×2 at 0.3548 0.1276 0.8368
H ×2 at 0.3246 0.7857 0.4364
H ×2 at 0.3677 0.0841 0.6481
H ×2 at 0.5552 0.7772 0.7805
H ×1 at 0.5000 0.5000 0.5000
O ×2 at 0.1062 0.3189 0.5183
O ×2 at 0.2628 0.4868 0.9570
O ×2 at 0.2503 0.8940 0.4548
O ×2 at 0.4186 0.7124 0.7774
O ×2 at 0.4237 0.1830 0.7682
F ×2 at 0.2262 0.9827 0.9015
F ×2 at 0.0372 0.7549 0.0408
F ×2 at 0.2193 0.1277 0.2358
F ×2 at 0.4484 0.5798 0.4005
Volume 362.2 Å³ per formula unit, formation energy -5690 kJ/mol

Zn3H28C8P4N2O12
Space group Fddd (No. 70), 456 atoms in the conventional cell, origin choice 2
Cell: a = 9.010 Å, b = 15.856 Å, c = 31.549 Å
Zn ×16 at 0.1250 0.6250 0.9887
Zn ×8 at 0.3750 0.3750 0.3750
P ×32 at 0.1091 0.4467 0.9417
H ×32 at 0.2254 0.3984 0.9248
H ×32 at 0.5040 0.6812 0.3643
H ×32 at 0.3940 0.6358 0.3229
H ×32 at 0.4862 0.5695 0.3608
H ×32 at 0.7318 0.7007 0.2701
H ×32 at 0.5332 0.6990 0.2677
H ×32 at 0.6259 0.7567 0.3085
C ×32 at 0.4914 0.6279 0.3429
C ×32 at 0.6296 0.7013 0.2883
N ×16 at 0.6250 0.6250 0.3155
O ×32 at 0.1796 0.5308 0.9525
O ×32 at 0.9432 0.6025 0.0196
O ×32 at 0.9924 0.4548 0.9072
Volume 563.4 Å³ per formula unit, formation energy -4744 kJ/mol

Sc2W3Si4
Space group Pnma (No. 62), 36 atoms in the conventional cell
Cell: a = 6.508 Å, b = 12.584 Å, c = 6.756 Å
Sc ×8 at 0.9953 0.9083 0.1706
Si ×8 at 0.1671 0.0438 0.4621
Si ×4 at 0.9679 0.7500 0.8813
Si ×4 at 0.2002 0.7500 0.3577
W ×8 at 0.1709 0.8758 0.6648
W ×4 at 0.3354 0.7500 0.0046
Volume 138.3 Å³ per formula unit, formation energy -500 kJ/mol

CuLa2O4
Space group Cmce (No. 64), 28 atoms in the conventional cell
Cell: a = 5.311 Å, b = 13.062 Å, c = 5.424 Å
La ×8 at 0.5000 0.6383 0.4904
Cu ×4 at 0.5000 0.0000 0.5000
O ×8 at 0.7500 0.9904 0.2500
O ×8 at 0.0000 0.6841 0.4539
Volume 94.1 Å³ per formula unit, formation energy -1958 kJ/mol

Na8Cu4Nb2S21
Space group P2_12_12 (No. 18), 70 atoms in the conventional cell
Cell: a = 7.754 Å, b = 29.672 Å, c = 6.671 Å
Na ×4 at 0.7366 0.7593 0.9380
Na ×4 at 0.7466 0.8524 0.3560
Na ×4 at 0.7365 0.1435 0.3395
Na ×2 at 0.5000 0.5000 0.7368
Na ×2 at 0.0000 0.5000 0.0430
Nb ×4 at 0.0001 0.1077 0.9606
Cu ×4 at 0.2499 0.0692 0.7230
Cu ×4 at 0.7508 0.0684 0.7218
S ×4 at 0.4963 0.3208 0.9149
S ×4 at 0.3407 0.7917 0.6991
S ×4 at 0.5171 0.2490 0.5095
S ×4 at 0.7189 0.9996 0.5738
S ×4 at 0.9925 0.3387 0.1837
S ×4 at 0.4995 0.3945 0.3856
S ×4 at 0.7353 0.5680 0.9325
S ×4 at 0.0007 0.6073 0.3830
S ×4 at 0.7596 0.9295 0.0697
S ×4 at 0.9994 0.7113 0.7525
S ×2 at 0.0000 0.5000 0.6039
Volume 767.4 Å³ per formula unit, formation energy -2632 kJ/mol

### Na2CuH12S2O14
Space group P2_1/c (No. 14), 62 atoms in the conventional cell
Cell: a = 5.789 Å, b = 12.179 Å, c = 8.705 Å, β = 105.38 °
Na ×4; neighbours 5 O at 2.35–2.44 Å
Cu ×2; neighbours 6 O at 1.95–2.37 Å
H ×4; neighbours 1 O at 0.98 Å
H ×4; neighbours 1 O at 0.98 Å
H ×4; neighbours 1 O at 0.99 Å
H ×4; neighbours 1 O at 0.98 Å
H ×4; neighbours 1 O at 0.98 Å
H ×4; neighbours 1 O at 0.97 Å
S ×4; neighbours 4 O at 1.46–1.48 Å
O ×4; neighbours 2 H at 0.97 Å, 1 Cu at 2.37 Å, 1 Na at 2.39 Å
O ×4; neighbours 2 H at 0.98 Å, 1 Cu at 1.98 Å
O ×4; neighbours 2 H at 0.98 Å, 1 Cu at 1.95 Å
O ×4; neighbours 1 S at 1.48 Å, 1 Na at 2.36 Å
O ×4; neighbours 1 S at 1.46 Å, 1 Na at 2.35 Å
O ×4; neighbours 1 S at 1.47 Å, 1 Na at 2.40 Å
O ×4; neighbours 1 S at 1.48 Å, 1 Na at 2.44 Å
Volume 295.9 Å³ per formula unit, formation energy -4166 kJ/mol

### HoPtGe2
Space group Immm (No. 71), 32 atoms in the conventional cell
Cell: a = 4.266 Å, b = 8.632 Å, c = 16.263 Å
Ho ×4; neighbours 4 Pt at 3.21 Å, 10 Ge at 3.23–3.40 Å, 6 Ho at 3.89–4.43 Å
Ho ×4; neighbours 9 Ge at 2.96–3.66 Å, 6 Pt at 3.16–3.26 Å, 4 Ho at 3.89–4.27 Å
Ge ×8; neighbours 3 Pt at 2.46–2.61 Å, 1 Ge at 2.59 Å, 4 Ho at 2.96–3.40 Å
Ge ×4; neighbours 1 Ge at 2.39 Å, 2 Pt at 2.46 Å, 5 Ho at 3.30–3.66 Å
Ge ×4; neighbours 1 Ge at 2.40 Å, 2 Pt at 2.48 Å, 6 Ho at 2.97–3.23 Å
Pt ×8; neighbours 5 Ge at 2.46–2.61 Å, 5 Ho at 3.16–3.26 Å
Volume 74.8 Å³ per formula unit, formation energy -359 kJ/mol

### Li2FeBr4
Space group Imma (No. 74), 28 atoms in the conventional cell
Cell: a = 7.728 Å, b = 7.799 Å, c = 10.846 Å
Li ×4; neighbours 4 Br at 2.47–2.53 Å
Li ×4; neighbours 6 Br at 2.67–2.71 Å
Fe ×4; neighbours 6 Br at 2.58–2.66 Å
Br ×8; neighbours 3 Li at 2.47–2.67 Å, 1 Fe at 2.58 Å
Br ×8; neighbours 2 Li at 2.53–2.71 Å, 2 Fe at 2.66 Å
Volume 163.4 Å³ per formula unit, formation energy -917 kJ/mol